## Crystal structure (computed, machine-learned potential, ±0.03 eV/atom)

### SrLa4Cr5O15
Space group P1 (No. 1), 25 atoms in the conventional cell
Cell: a = 5.433 Å, b = 6.682 Å, c = 8.649 Å, α = 74.79 °, β = 71.74 °, γ = 89.84 °
Sr ×1 at 0.5954 0.9008 0.8070; neighbours 12 O at 2.61–3.07 Å
La ×1 at 0.0017 0.4977 0.0011; neighbours 12 O at 2.50–2.95 Å
La ×1 at 0.1967 0.2978 0.6039; neighbours 12 O at 2.54–3.00 Å
La ×1 at 0.4026 0.1029 0.1904; neighbours 12 O at 2.51–2.99 Å
La ×1 at 0.7997 0.7005 0.3934; neighbours 12 O at 2.55–3.04 Å
Cr ×1 at 0.4023 0.5967 0.2016; neighbours 6 O at 1.92–1.98 Å
Cr ×1 at 0.8011 0.1963 0.4014; neighbours 6 O at 1.93–1.98 Å
Cr ×1 at 0.6023 0.4053 0.7978; neighbours 6 O at 1.92–1.98 Å
Cr ×1 at 0.1975 0.8011 0.6010; neighbours 6 O at 1.88–1.93 Å
Cr ×1 at 0.9958 0.0005 0.9986; neighbours 6 O at 1.93–1.98 Å
O ×1 at 0.1056 0.9032 0.7922; neighbours 2 Cr at 1.88–1.98 Å, 2 La at 2.66–2.78 Å, 2 Sr at 2.70–2.74 Å
O ×1 at 0.1296 0.3683 0.3176; neighbours 2 Cr at 1.95 Å, 4 La at 2.54–2.94 Å
O ×1 at 0.6490 0.4220 0.2823; neighbours 2 Cr at 1.93–1.95 Å, 4 La at 2.51–3.00 Å
O ×1 at 0.2885 0.6905 0.4100; neighbours 2 Cr at 1.91–1.98 Å, 4 La at 2.67–2.85 Å
O ×1 at 0.9156 0.1019 0.1979; neighbours 2 Cr at 1.94 Å, 4 La at 2.63–2.81 Å
O ×1 at 0.7024 0.3113 0.5940; neighbours 2 Cr at 1.94 Å, 3 La at 2.67–2.72 Å, 1 Sr at 2.82 Å
O ×1 at 0.4895 0.4950 0.0036; neighbours 2 Cr at 1.93 Å, 3 La at 2.65–2.78 Å, 1 Sr at 2.75 Å
O ×1 at 0.9362 0.5746 0.7184; neighbours 2 Cr at 1.91–1.97 Å, 3 La at 2.50–3.04 Å, 1 Sr at 2.95 Å
O ×1 at 0.2819 0.2214 0.8895; neighbours 2 Cr at 1.95 Å, 3 La at 2.57–2.80 Å, 1 Sr at 2.83 Å
O ×1 at 0.4364 0.6322 0.6798; neighbours 2 Cr at 1.89–1.98 Å, 3 La at 2.57–2.95 Å, 1 Sr at 2.61 Å
O ×1 at 0.7777 0.1942 0.9098; neighbours 2 Cr at 1.92 Å, 3 La at 2.56–2.82 Å, 1 Sr at 2.66 Å
O ×1 at 0.6866 0.8104 0.1083; neighbours 2 Cr at 1.92 Å, 3 La at 2.59–2.86 Å, 1 Sr at 2.72 Å
O ×1 at 0.4663 0.0262 0.4749; neighbours 2 Cr at 1.93–1.98 Å, 3 La at 2.51–2.91 Å, 1 Sr at 3.07 Å
O ×1 at 0.9606 0.9623 0.5155; neighbours 2 Cr at 1.88–1.97 Å, 3 La at 2.55–2.99 Å, 1 Sr at 2.61 Å
O ×1 at 0.1791 0.7870 0.1099; neighbours 2 Cr at 1.95 Å, 3 La at 2.59–2.78 Å, 1 Sr at 2.79 Å
Volume 286.6 Å³ per formula unit, formation energy -3.044 eV/atom


## Crystal structure (±0.7 kcal/mol per atom)

Sr2LaCrO6
Space group Fm-3m (No. 225), 40 atoms in the conventional cell
Cell: a = 8.304 Å
Sr ×8 at 0.2500 0.2500 0.7500; neighbours 12 O at 2.94 Å
La ×4 at 0.5000 0.0000 0.0000; neighbours 6 O at 2.30 Å
Cr ×4 at 0.0000 0.0000 0.0000; neighbours 6 O at 1.86 Å
O ×24 at 0.5000 0.5000 0.7766; neighbours 1 Cr at 1.86 Å, 1 La at 2.30 Å, 4 Sr at 2.94 Å
Volume 143.2 Å³ per formula unit, formation energy -624 kcal/mol
Same arrangement of atoms: Rb2InGaBr6, Cs2RbBiCl6, Cs2RbAlF6, Cs2NaAuBr6